Relaxed crystal structures (computed, machine-learned potential, ±1.2 kcal/mol per atom)

SiO2
Space group Cm (No. 8), 192 atoms in the conventional cell
Cell: a = 29.874 Å, b = 8.538 Å, c = 18.922 Å, β = 129.29 °
Si ×4 at 0.2737 0.6811 0.4178; neighbours 4 O at 1.60 Å
Si ×4 at 0.2439 0.1816 0.2474; neighbours 4 O at 1.60 Å
Si ×4 at 0.2763 0.6859 0.1371; neighbours 4 O at 1.60–1.62 Å
Si ×4 at 0.3409 0.8150 0.0736; neighbours 4 O at 1.60 Å
Si ×4 at 0.5674 0.6790 0.2016; neighbours 4 O at 1.60 Å
Si ×4 at 0.7560 0.1819 0.7596; neighbours 4 O at 1.60 Å
Si ×4 at 0.6654 0.1821 0.9354; neighbours 4 O at 1.60–1.62 Å
Si ×4 at 0.7265 0.3186 0.8707; neighbours 4 O at 1.60 Å
Si ×4 at 0.4327 0.3207 0.0672; neighbours 4 O at 1.60 Å
Si ×4 at 0.5663 0.6825 0.9245; neighbours 4 O at 1.60 Å
Si ×4 at 0.7236 0.3141 0.5841; neighbours 4 O at 1.60–1.62 Å
Si ×4 at 0.6589 0.1845 0.3914; neighbours 4 O at 1.60 Å
Si ×4 at 0.4337 0.3175 0.7918; neighbours 4 O at 1.60 Å
Si ×4 at 0.8819 0.6800 0.8783; neighbours 4 O at 1.60 Å
Si ×4 at 0.3347 0.1821 0.6046; neighbours 4 O at 1.60–1.62 Å
Si ×4 at 0.1181 0.3202 0.1144; neighbours 4 O at 1.60 Å
O ×4 at 0.2823 0.2310 0.2187; neighbours 2 Si at 1.60 Å
O ×2 at 0.7172 0.5000 0.5855; neighbours 2 Si at 1.60 Å
O ×4 at 0.2126 0.7212 0.3933; neighbours 2 Si at 1.61 Å
O ×4 at 0.3266 0.7511 0.1371; neighbours 2 Si at 1.60 Å
O ×2 at 0.2821 0.5000 0.1514; neighbours 2 Si at 1.60 Å
O ×4 at 0.5000 0.7375 0.8546; neighbours 2 Si at 1.60 Å
O ×4 at 0.6029 0.7249 0.3069; neighbours 2 Si at 1.60 Å
O ×2 at 0.7247 0.5000 0.8471; neighbours 2 Si at 1.60 Å
O ×2 at 0.2760 0.5000 0.3977; neighbours 2 Si at 1.60 Å
O ×4 at 0.0856 0.7082 0.1556; neighbours 2 Si at 1.60 Å
O ×4 at 0.3975 0.2172 0.6992; neighbours 2 Si at 1.60 Å
O ×4 at 0.3251 0.7176 0.5240; neighbours 2 Si at 1.61 Å
O ×4 at 0.7194 0.7864 0.7938; neighbours 2 Si at 1.61 Å
O ×2 at 0.6714 0.0000 0.9221; neighbours 2 Si at 1.60 Å
O ×4 at 0.9146 0.7088 0.9846; neighbours 2 Si at 1.60 Å
O ×4 at 0.7178 0.7680 0.6542; neighbours 2 Si at 1.60 Å
O ×4 at 0.0910 0.2088 0.0277; neighbours 2 Si at 1.60 Å
O ×2 at 0.4191 0.5000 0.0324; neighbours 2 Si at 1.61 Å
O ×4 at 0.2804 0.2129 0.3550; neighbours 2 Si at 1.61 Å
O ×4 at 0.2136 0.2711 0.0417; neighbours 2 Si at 1.62 Å
O ×4 at 0.1859 0.7143 0.1915; neighbours 2 Si at 1.60 Å
O ×2 at 0.5808 0.5000 0.1931; neighbours 2 Si at 1.61 Å
O ×4 at 0.5001 0.2997 0.1514; neighbours 2 Si at 1.60 Å
O ×4 at 0.6751 0.7177 0.8741; neighbours 2 Si at 1.61 Å
O ×4 at 0.7876 0.7233 0.9683; neighbours 2 Si at 1.61 Å
O ×4 at 0.8142 0.7149 0.8200; neighbours 2 Si at 1.60 Å
O ×2 at 0.6464 0.0000 0.3810; neighbours 2 Si at 1.60 Å
O ×4 at 0.6025 0.7829 0.9042; neighbours 2 Si at 1.60 Å
O ×2 at 0.3289 0.0000 0.5793; neighbours 2 Si at 1.60 Å
O ×4 at 0.7864 0.2717 0.6144; neighbours 2 Si at 1.62 Å
O ×4 at 0.9090 0.2090 0.8456; neighbours 2 Si at 1.60 Å
O ×2 at 0.5716 0.5000 0.9106; neighbours 2 Si at 1.60 Å
O ×4 at 0.3974 0.7268 0.1016; neighbours 2 Si at 1.60 Å
O ×2 at 0.2267 0.0000 0.2251; neighbours 2 Si at 1.60 Å
O ×4 at 0.6734 0.2471 0.4839; neighbours 2 Si at 1.60 Å
O ×2 at 0.4284 0.5000 0.7674; neighbours 2 Si at 1.60 Å
O ×2 at 0.1099 0.5000 0.0828; neighbours 2 Si at 1.61 Å
O ×2 at 0.8900 0.5000 0.8633; neighbours 2 Si at 1.61 Å
O ×2 at 0.3523 0.0000 0.0875; neighbours 2 Si at 1.60 Å
O ×2 at 0.7729 0.0000 0.7713; neighbours 2 Si at 1.60 Å
Volume 58.4 Å³ per formula unit, formation energy -218 kcal/mol

GaHO2
Space group Pmn2_1 (No. 31), 8 atoms in the conventional cell
Cell: a = 2.947 Å, b = 4.334 Å, c = 4.879 Å
Ga ×2 at 0.5000 0.2208 0.5011; neighbours 6 O at 1.92–2.12 Å
H ×2 at 0.5000 0.3141 0.0204; neighbours 1 O at 1.01 Å
O ×2 at 0.0000 0.5005 0.6442; neighbours 1 H at 1.01 Å, 3 Ga at 2.03–2.12 Å
O ×2 at 0.0000 0.9945 0.3476; neighbours 3 Ga at 1.92 Å
Volume 31.2 Å³ per formula unit, formation energy -171 kcal/mol

MgC4N2S4O16F12
Space group P1 (No. 1), 78 atoms in the conventional cell
Cell: a = 5.450 Å, b = 13.432 Å, c = 15.049 Å, α = 90.48 °, β = 94.26 °, γ = 92.77 °
Mg: neighbours 5 to 6 O at 1.95–2.32 Å, 0 to 1 N at 2.27 Å
C: neighbours 3 F at 1.31–1.33 Å, 1 S at 1.84–1.85 Å
S: neighbours 2 O at 1.41–1.46 Å, 1 N at 1.58–1.76 Å, 1 C at 1.84–1.85 Å
N: neighbours 2 S at 1.58–1.76 Å, 0 to 1 O at 1.26 Å, 0 to 1 Mg at 2.27 Å
O: neighbours 0 to 2 O at 1.18–1.36 Å, 0 to 1 Mg at 1.95–2.32 Å, 0 to 1 N at 1.26 Å, 0 to 1 S at 1.41–1.46 Å
F: neighbours 1 C at 1.31–1.33 Å
Volume 548.6 Å³ per formula unit, formation energy -892 kcal/mol

CuH
Space group P6_3mc (No. 186), 4 atoms in the conventional cell
Cell: a = 2.831 Å, c = 4.560 Å
Cu ×2 at 0.6667 0.3333 0.6898; neighbours 4 H at 1.72 Å
H ×2 at 0.6667 0.3333 0.3102; neighbours 4 Cu at 1.72 Å
Volume 15.8 Å³ per formula unit, formation energy 5 kcal/mol

Fe3VP4O16
Space group P1 (No. 1), 24 atoms in the conventional cell
Cell: a = 4.772 Å, b = 5.748 Å, c = 9.781 Å, α = 90.06 °, β = 90.05 °, γ = 90.05 °
V ×1 at 0.4616 0.5044 0.2296; neighbours 6 O at 1.92–2.10 Å
Fe ×1 at 0.0509 0.4997 0.7270; neighbours 6 O at 1.90–2.13 Å
Fe ×1 at 0.5497 1.0000 0.7740; neighbours 6 O at 1.91–2.13 Å
Fe ×1 at 0.9527 0.0016 0.2720; neighbours 6 O at 1.91–2.12 Å
P ×1 at 0.8976 0.4977 0.4082; neighbours 4 O at 1.50–1.58 Å
P ×1 at 0.6040 0.5000 0.9074; neighbours 4 O at 1.51–1.56 Å
P ×1 at 0.1022 0.9991 0.5926; neighbours 4 O at 1.51–1.56 Å
P ×1 at 0.3943 0.0028 0.0923; neighbours 4 O at 1.51–1.56 Å
O ×1 at 0.2080 0.4956 0.3812; neighbours 1 P at 1.51 Å, 1 V at 1.92 Å
O ×1 at 0.2924 0.5005 0.8820; neighbours 1 P at 1.51 Å, 1 Fe at 1.90 Å
O ×1 at 0.7907 0.9997 0.6184; neighbours 1 P at 1.51 Å, 1 Fe at 1.91 Å
O ×1 at 0.7059 0.9995 0.1188; neighbours 1 P at 1.51 Å, 1 Fe at 1.91 Å
O ×1 at 0.7480 0.2913 0.3339; neighbours 1 P at 1.56 Å, 1 Fe at 2.02 Å, 1 V at 2.10 Å
O ×1 at 0.7527 0.7072 0.8340; neighbours 1 P at 1.56 Å, 2 Fe at 2.03–2.13 Å
O ×1 at 0.2511 0.7936 0.6678; neighbours 1 P at 1.56 Å, 2 Fe at 2.03–2.12 Å
O ×1 at 0.2473 0.2108 0.1661; neighbours 1 P at 1.56 Å, 1 V at 2.07 Å, 1 Fe at 2.12 Å
O ×1 at 0.2508 0.2066 0.6663; neighbours 1 P at 1.56 Å, 2 Fe at 2.03–2.13 Å
O ×1 at 0.2453 0.7963 0.1664; neighbours 1 P at 1.56 Å, 1 V at 2.07 Å, 1 Fe at 2.10 Å
O ×1 at 0.7459 0.7028 0.3310; neighbours 1 P at 1.58 Å, 1 V at 2.03 Å, 1 Fe at 2.06 Å
O ×1 at 0.7517 0.2945 0.8316; neighbours 1 P at 1.56 Å, 2 Fe at 2.03–2.12 Å
O ×1 at 0.6633 0.4948 0.0590; neighbours 1 P at 1.51 Å, 1 V at 1.93 Å
O ×1 at 0.8369 0.5030 0.5589; neighbours 1 P at 1.50 Å, 1 Fe at 1.93 Å
O ×1 at 0.3362 0.0026 0.9405; neighbours 1 P at 1.51 Å, 1 Fe at 1.92 Å
O ×1 at 0.1609 0.9960 0.4409; neighbours 1 P at 1.51 Å, 1 Fe at 1.93 Å
Volume 268.3 Å³ per formula unit, formation energy -1273 kcal/mol

LiNiP2O7
Space group C2/c (No. 15), 88 atoms in the conventional cell
Cell: a = 9.643 Å, b = 7.958 Å, c = 13.486 Å, β = 108.34 °
Li ×8 at 0.7254 0.5010 0.8328; neighbours 5 O at 2.00–2.12 Å
Ni ×8 at 0.7791 0.6326 0.1443; neighbours 5 O at 2.00–2.03 Å
P ×8 at 0.5630 0.6905 0.6367; neighbours 4 O at 1.51–1.61 Å
P ×8 at 0.0362 0.3036 0.4177; neighbours 4 O at 1.49–1.57 Å
O ×8 at 0.8993 0.1804 0.6160; neighbours 1 P at 1.52 Å, 1 Ni at 2.00 Å, 1 Li at 2.12 Å
O ×8 at 0.8740 0.3171 0.3812; neighbours 1 P at 1.49 Å, 1 Li at 2.00 Å, 1 Ni at 2.03 Å
O ×8 at 0.6347 0.8411 0.7008; neighbours 1 P at 1.51 Å, 1 Ni at 2.00 Å, 1 Li at 2.01 Å
O ×8 at 0.9015 0.1947 0.1542; neighbours 1 P at 1.56 Å, 1 Li at 2.02 Å
O ×8 at 0.6377 0.5257 0.6772; neighbours 1 P at 1.51 Å, 1 Ni at 2.01 Å, 1 Li at 2.01 Å
O ×8 at 0.5901 0.7124 0.5259; neighbours 2 P at 1.57–1.61 Å
O ×8 at 0.8747 0.4599 0.0783; neighbours 1 P at 1.50 Å, 1 Ni at 2.01 Å
Volume 122.8 Å³ per formula unit, formation energy -528 kcal/mol